# Relaxed crystal structures (computed, ±0.05 eV per atom)

### SrSmAlO4
Space group I4mm (No. 107), 14 atoms in the conventional cell
Cell: a = 3.701 Å, c = 12.216 Å
Sr ×2 at 0.5000 0.5000 0.8563; neighbours 9 O at 2.39–2.63 Å
Sm ×2 at 0.0000 0.0000 0.6403; neighbours 9 O at 2.34–2.63 Å
Al ×2 at 0.0000 0.0000 0.9972; neighbours 6 O at 1.85–2.02 Å
O ×2 at 0.5000 0.5000 0.6609; neighbours 1 Al at 2.00 Å, 1 Sr at 2.39 Å, 4 Sm at 2.63 Å
O ×2 at 0.0000 0.0000 0.8321; neighbours 1 Al at 2.02 Å, 1 Sm at 2.34 Å, 4 Sr at 2.63 Å
O ×4 at 0.0000 0.5000 0.5066; neighbours 2 Al at 1.85 Å, 2 Sm at 2.47 Å, 2 Sr at 2.61 Å
Volume 83.7 Å³ per formula unit, formation energy -24.83 eV per formula unit
Same arrangement of atoms: SrPrMnO4, SrEuAlO4, CaCoNdO4, BaLaFeO4

### LiCrP4O12
Space group C2/c (No. 15), 72 atoms in the conventional cell
Cell: a = 11.571 Å, b = 8.197 Å, c = 9.688 Å, β = 117.80 °
Li ×4 at 0.5000 0.5404 0.7500; neighbours 6 O at 1.89–2.34 Å
Cr ×4 at 0.7500 0.2500 0.5000; neighbours 6 O at 1.96–1.99 Å
P ×8 at 0.1915 0.5059 0.1990; neighbours 4 O at 1.48–1.58 Å
P ×8 at 0.0087 0.7365 0.9740; neighbours 4 O at 1.45–1.61 Å
O ×8 at 0.3547 0.8522 0.9257; neighbours 2 P at 1.58 Å
O ×8 at 0.7368 0.9277 0.8576; neighbours 1 P at 1.48 Å, 1 Cr at 1.96 Å
O ×8 at 0.4395 0.7568 0.5732; neighbours 1 P at 1.51 Å, 1 Cr at 1.97 Å, 1 Li at 2.34 Å
O ×8 at 0.9339 0.3995 0.3420; neighbours 2 P at 1.58–1.61 Å
O ×8 at 0.5308 0.6172 0.4057; neighbours 1 P at 1.45 Å, 1 Li at 1.89 Å
O ×8 at 0.7114 0.5936 0.8273; neighbours 1 P at 1.50 Å, 1 Cr at 1.99 Å, 1 Li at 2.24 Å
Volume 203.2 Å³ per formula unit, formation energy -44.64 eV per formula unit

### Ho3Sc2Al3O12
Space group Ia-3d (No. 230), 160 atoms in the conventional cell
Cell: a = 12.284 Å
Ho ×24 at 0.1250 0.0000 0.2500; neighbours 8 O at 2.34–2.43 Å
Sc ×16 at 0.0000 0.0000 0.0000; neighbours 6 O at 2.09 Å
Al ×24 at 0.3750 0.0000 0.2500; neighbours 4 O at 1.77 Å
O ×96 at 0.0931 0.1928 0.2813; neighbours 1 Al at 1.77 Å, 1 Sc at 2.09 Å, 2 Ho at 2.34–2.43 Å
Volume 231.7 Å³ per formula unit, formation energy -76.58 eV per formula unit
Same arrangement of atoms: Pr3Lu2Ga3O12, Y3Cr2Ga3O12, Mg3Co2Ge3O12, Li3Pr3Te2O12

### Ag2CaO4
Space group Fd-3m (No. 227), 56 atoms in the conventional cell, origin choice 2
Cell: a = 9.208 Å
Ca ×8 at 0.6250 0.6250 0.6250; neighbours 4 O at 2.22 Å
Ag ×16 at 0.7500 0.2500 0.5000; neighbours 6 O at 2.18 Å
O ×32 at 0.7355 0.0145 0.5145; neighbours 3 Ag at 2.18 Å, 1 Ca at 2.22 Å
Volume 97.6 Å³ per formula unit, formation energy -4.54 eV per formula unit
Same arrangement of atoms: ZnFe2S4, MgIn2Se4, FeRh2S4, ZnMn2S4

### CaCdGe
Space group P-62m (No. 189), 9 atoms in the conventional cell
Cell: a = 7.275 Å, c = 4.445 Å
Ca ×3 at 0.5809 0.0000 0.0000; neighbours 5 Ge at 3.05–3.11 Å, 6 Cd at 3.25–3.47 Å, 4 Ca at 3.78 Å
Cd ×3 at 0.0000 0.2541 0.5000; neighbours 4 Ge at 2.76–2.89 Å, 2 Cd at 3.20 Å, 6 Ca at 3.25–3.47 Å
Ge ×2 at 0.3333 0.6667 0.5000; neighbours 3 Cd at 2.76 Å, 6 Ca at 3.11 Å
Ge ×1 at 0.0000 0.0000 0.0000; neighbours 6 Cd at 2.89 Å, 3 Ca at 3.05 Å
Volume 67.9 Å³ per formula unit, formation energy -1.55 eV per formula unit
Same arrangement of atoms: CrNiP, FeRhAs

### CuBi
Space group P6_3/mmc (No. 194), 4 atoms in the conventional cell
Cell: a = 4.327 Å, c = 5.168 Å
Cu ×2 at 0.0000 0.0000 0.5000; neighbours 2 Cu at 2.58 Å, 6 Bi at 2.81 Å
Bi ×2 at 0.6667 0.3333 0.7500; neighbours 6 Cu at 2.81 Å, 6 Bi at 3.59 Å
Volume 41.9 Å³ per formula unit, formation energy 0.15 eV per formula unit
Same arrangement of atoms: CuIn